## Relaxed crystal structure (computed, ±0.07 eV per atom)

### Np3Sn
Space group Pm-3m (No. 221), 4 atoms in the conventional cell
Cell: a = 4.615 Å
Np ×3 at 0.0000 0.5000 0.5000
Sn ×1 at 0.0000 0.0000 0.0000
Volume 98.3 Å³ per formula unit, formation energy −0.63 eV per formula unit

* * *

### Tb3Np
Space group Pm-3m (No. 221), 4 atoms in the conventional cell
Cell: a = 4.918 Å
Tb ×3 at 0.0000 0.5000 0.5000; neighbours 8 Tb at 3.48 Å, 4 Np at 3.48 Å
Np ×1 at 0.0000 0.0000 0.0000; neighbours 12 Tb at 3.48 Å
Volume 119.0 Å³ per formula unit, formation energy 0.66 eV per formula unit